KAlF4 polymorphs (computed, from a machine-learned potential, ±0.9 kcal/mol)

A) P2_1/m, 80.4 Å³ per formula unit, relative energy 0.0 kcal/mol
   K: 7 to 9 F at 2.60–3.19 Å
   Al: 6 F at 1.75–1.84 Å
   F: 1 to 2 Al at 1.75–1.84 Å, 1 to 3 K at 2.60–3.19 Å
B) Pnma, 87.6 Å³ per formula unit, relative energy 1.9 kcal/mol
   K: 9 to 10 F at 2.70–3.42 Å
   Al: 6 F at 1.73–1.87 Å
   F: 1 to 2 Al at 1.73–1.87 Å, 0 to 3 K at 2.70–3.42 Å
C) P4/mmm, 79.6 Å³ per formula unit, relative energy 2.4 kcal/mol
   K: 8 F at 2.86 Å
   Al: 6 F at 1.76–1.80 Å
   F: 1 to 2 Al at 1.76–1.80 Å, 0 to 4 K at 2.86 Å

KAlO2 polymorphs (±0.6 kcal/mol)

A) Fd-3m, 62.9 Å³ per formula unit, energy above the lowest 8.3 kcal/mol; a = 7.955 Å; origin choice 2
   K (0.125, 0.125, 0.125): 12 O at 3.30 Å
   Al (0.375, 0.875, 0.875): 4 O at 1.72 Å
   O (0.500, 0.250, 0.250): 2 Al at 1.72 Å, 6 K at 3.30 Å

B) P4_12_12, 57.8 Å³ per formula unit, energy above the lowest 0.8 kcal/mol; a = 5.481 Å, c = 7.690 Å
   K (0.227, 0.227, 0.000): 6 O at 2.70–3.05 Å
   Al (0.211, 0.211, 0.500): 4 O at 1.75 Å
   O (0.410, 0.256, 0.325): 2 Al at 1.75 Å, 3 K at 2.70–3.05 Å

C) Pbca, 56.3 Å³ per formula unit, energy above the lowest 0.0 kcal/mol; a = 5.396 Å, b = 10.831 Å, c = 15.409 Å
   K (0.755, 0.011, 0.062): 8 O at 2.66–3.36 Å
   K (0.798, 0.262, 0.185): 9 O at 2.77–3.47 Å
   Al (0.257, 0.008, 0.189): 4 O at 1.76 Å
   Al (0.282, 0.263, 0.064): 4 O at 1.75 Å
   O (0.551, 0.484, 0.221): 2 Al at 1.76 Å, 4 K at 2.68–3.17 Å
   O (0.806, 0.159, 0.350): 2 Al at 1.75 Å, 4 K at 2.77–3.21 Å
   O (0.572, 0.288, 0.016): 2 Al at 1.75 Å, 5 K at 2.68–3.47 Å
   O (0.673, 0.404, 0.395): 2 Al at 1.76 Å, 4 K at 2.66–3.36 Å

KAlS2O8 polymorphs (±8 kJ/mol)

a) P-3, 150.4 Å³ per formula unit, energy above the lowest 0.0 kJ/mol; a = 4.692 Å, c = 7.887 Å
   K (0.000, 0.000, 0.000): 12 O at 2.85–3.20 Å
   Al (0.000, 0.000, 0.500): 6 O at 1.87 Å
   S (0.667, 0.333, 0.705): 4 O at 1.44–1.48 Å
   O (0.717, 0.651, 0.641): 1 S at 1.48 Å, 1 Al at 1.87 Å, 1 K at 3.20 Å
   O (0.667, 0.333, 0.888): 1 S at 1.44 Å, 3 K at 2.85 Å
b) P-3m1, 158.7 Å³ per formula unit, energy above the lowest 44.9 kJ/mol; a = 4.955 Å, c = 7.466 Å
   K (0.000, 0.000, 0.000): 12 O at 2.94–3.00 Å
   Al (0.000, 0.000, 0.500): 6 O at 1.86 Å
   S (0.667, 0.333, 0.718): 4 O at 1.44–1.47 Å
   O (0.345, 0.172, 0.651): 1 S at 1.47 Å, 1 Al at 1.86 Å, 1 K at 3.00 Å
   O (0.333, 0.667, 0.089): 1 S at 1.44 Å, 3 K at 2.94 Å

KAlSi2O6 polymorphs (±6 kJ/mol)

a) C222_1, 139.4 Å³ per formula unit, energy above the lowest 16.1 kJ/mol
   K: 10 O at 2.58–3.47 Å
   Al: 4 O at 1.73–1.75 Å
   Si: 4 O at 1.59–1.64 Å
   O: 1 to 2 Si at 1.59–1.64 Å, 0 to 1 Al at 1.73–1.75 Å, 1 to 2 K at 2.58–3.47 Å
b) I4_1/a, 144.2 Å³ per formula unit, energy above the lowest 0.0 kJ/mol
   K: 6 O at 2.82–3.14 Å
   Al: 4 O at 1.73–1.75 Å
   Si: 4 O at 1.59–1.64 Å
   O: 1 to 2 Si at 1.59–1.64 Å, 0 to 1 Al at 1.73–1.75 Å, 1 K at 2.82–3.14 Å